# Crystal structures of CePt2Si2 (computed, ±3 kJ/mol)

1) P4/nmm, 87.4 Å³ per formula unit, energy above the lowest 0.0 kJ/mol; a = 4.226 Å, c = 9.789 Å; origin choice 2
   Ce (0.250, 0.250, 0.254): 9 Si at 3.20–3.78 Å, 9 Pt at 3.23–3.59 Å, 4 Ce at 4.23 Å
   Si (0.750, 0.250, 0.500): 4 Pt at 2.42 Å, 4 Ce at 3.20 Å
   Si (0.750, 0.750, 0.132): 5 Pt at 2.42–2.48 Å, 5 Ce at 3.22–3.78 Å
   Pt (0.250, 0.750, 0.000): 4 Si at 2.48 Å, 4 Pt at 2.99 Å, 4 Ce at 3.27 Å
   Pt (0.250, 0.250, 0.621): 5 Si at 2.42 Å, 5 Ce at 3.23–3.59 Å

2) I4/mmm, 87.2 Å³ per formula unit, energy above the lowest 42.2 kJ/mol; a = 4.178 Å, c = 9.988 Å
   Ce (0.500, 0.500, 0.500): 10 Si at 3.19–3.80 Å, 8 Pt at 3.26 Å, 4 Ce at 4.18 Å
   Si (0.500, 0.500, 0.119): 1 Si at 2.38 Å, 4 Pt at 2.46 Å, 5 Ce at 3.19–3.80 Å
   Pt (0.000, 0.500, 0.250): 4 Si at 2.46 Å, 4 Pt at 2.95 Å, 4 Ce at 3.26 Å